# Relaxed crystal structures (calculated, machine-learned potential, ±0.05 eV per atom)

### Ir4Ge5
Space group P-4c2 (No. 116), 36 atoms in the conventional cell
Cell: a = 5.604 Å, c = 18.281 Å
Ge ×4 at 0.8235 0.8235 0.2500
Ge ×8 at 0.8434 0.6962 0.0553
Ge ×8 at 0.3559 0.7257 0.1452
Ir ×2 at 0.5000 0.5000 0.2500
Ir ×2 at 0.5000 0.5000 0.0000
Ir ×4 at 0.0000 0.0000 0.1354
Ir ×4 at 0.5000 0.0000 0.0559
Ir ×4 at 0.5000 0.0000 0.3227
Volume 143.6 Å³ per formula unit, formation energy -3.02 eV per formula unit

### LaIr3Ge2
Space group P6/mmm (No. 191), 6 atoms in the conventional cell
Cell: a = 5.640 Å, c = 3.794 Å
La ×1 at 0.0000 0.0000 0.0000
Ge ×2 at 0.3333 0.6667 0.0000
Ir ×3 at 0.5000 0.0000 0.5000
Volume 104.5 Å³ per formula unit, formation energy -4.07 eV per formula unit

### LaIrGe3
Space group I4mm (No. 107), 10 atoms in the conventional cell
Cell: a = 4.414 Å, c = 10.025 Å
La ×2 at 0.0000 0.0000 0.4208
Ge ×4 at 0.5000 0.0000 0.1576
Ge ×2 at 0.5000 0.5000 0.4998
Ir ×2 at 0.5000 0.5000 0.2613
Volume 97.6 Å³ per formula unit, formation energy -3.82 eV per formula unit

### LaIrGe
Space group I4_1md (No. 109), 12 atoms in the conventional cell
Cell: a = 4.300 Å, c = 14.388 Å
La ×4 at 0.5000 0.5000 0.2537
Ge ×4 at 0.0000 0.0000 0.3340
Ir ×4 at 0.0000 0.0000 0.1643
Volume 66.5 Å³ per formula unit, formation energy -2.48 eV per formula unit

### LiIr2Ge
Space group Fm-3m (No. 225), 16 atoms in the conventional cell
Cell: a = 5.861 Å
Li ×4 at 0.5000 0.0000 0.5000
Ge ×4 at 0.5000 0.0000 0.0000
Ir ×8 at 0.7500 0.2500 0.2500
Volume 50.3 Å³ per formula unit, formation energy -1.53 eV per formula unit

### LiIrGe2
Space group Fm-3m (No. 225), 16 atoms in the conventional cell
Cell: a = 6.068 Å
Li ×4 at 0.0000 0.5000 0.0000
Ge ×8 at 0.2500 0.7500 0.2500
Ir ×4 at 0.5000 0.5000 0.0000
Volume 55.9 Å³ per formula unit, formation energy -1.14 eV per formula unit